# Crystal structures of PtTl2 (calculated, ±1.9 kJ/mol)

a) I4/mcm, 63.4 Å³ per formula unit, energy above the lowest 0.0 kJ/mol; a = 6.741 Å, c = 5.580 Å
   Tl (0.659, 0.841, 0.000): 4 Pt at 2.89 Å, 11 Tl at 3.03–3.59 Å
   Pt (0.500, 0.500, 0.750): 2 Pt at 2.79 Å, 8 Tl at 2.89 Å

b) I4/mcm, 68.9 Å³ per formula unit, energy above the lowest 34.2 kJ/mol; a = 7.124 Å, c = 5.434 Å
   Tl (0.844, 0.656, 0.000): 2 Pt at 2.69 Å, 7 Tl at 3.15–3.51 Å
   Pt (0.000, 0.000, 0.000): 4 Tl at 2.69 Å, 2 Pt at 2.72 Å


# Crystal structures of VPt3 (±7 meV/atom)

A) I4/mmm, 57.7 Å³ per formula unit, relative energy 0 meV/atom; a = 3.845 Å, c = 7.800 Å
   V (0.500, 0.500, 0.500): 12 Pt at 2.72–2.74 Å
   Pt (0.500, 0.000, 0.750): 8 Pt at 2.72–2.74 Å, 4 V at 2.74 Å
   Pt (0.500, 0.500, 0.000): 4 V at 2.72 Å, 8 Pt at 2.74 Å
B) Pm-3m, 58.0 Å³ per formula unit, relative energy 45 meV/atom; a = 3.871 Å
   V (0.000, 0.000, 0.000): 12 Pt at 2.74 Å
   Pt (0.500, 0.500, 0.000): 8 Pt at 2.74 Å, 4 V at 2.74 Å
C) R-3m, 58.0 Å³ per formula unit, relative energy 177 meV/atom; a = 2.734 Å, c = 26.875 Å
   V (0.000, 0.000, 0.000): 6 Pt at 2.63 Å, 6 V at 2.73 Å
   Pt (0.000, 0.000, 0.745): 3 V at 2.63 Å, 9 Pt at 2.73–2.85 Å
   Pt (0.667, 0.333, 0.833): 12 Pt at 2.73–2.85 Å


# Crystal structures of V3Pt (±0.6 kcal/mol)

1) Pm-3m, 56.0 Å³ per formula unit, energy above the lowest 17.4 kcal/mol
   V: 4 Pt at 2.70 Å, 8 V at 2.70 Å
   Pt: 12 V at 2.70 Å

2) Pm-3n, 55.3 Å³ per formula unit, energy above the lowest 0.0 kcal/mol
   V: 10 V at 2.40–2.94 Å, 4 Pt at 2.68 Å
   Pt: 12 V at 2.68 Å


# Crystal structures of VPt (±7 meV/atom)

a) R-3m, 28.4 Å³ per formula unit, energy above the lowest 266 meV/atom
   V: 6 Pt at 2.71 Å, 6 V at 2.72 Å
   Pt: 6 V at 2.71 Å, 6 Pt at 2.72 Å

b) P4/mmm, 27.9 Å³ per formula unit, energy above the lowest 0 meV/atom
   V: 8 V at 2.68–3.80 Å, 8 Pt at 2.71 Å
   Pt: 4 Pt at 2.68 Å, 8 V at 2.71 Å

c) Pmma, 28.0 Å³ per formula unit, energy above the lowest 1 meV/atom
   V: 8 Pt at 2.67–2.76 Å, 6 V at 2.68–3.81 Å
   Pt: 8 V at 2.67–2.76 Å, 4 Pt at 2.68–2.77 Å


# Relaxed crystal structures (±5 kJ/mol per atom)

Y5Pt3
Space group P6_3/mcm (No. 193), 16 atoms in the conventional cell
Cell: a = 8.402 Å, c = 6.135 Å
Y ×4 at 0.3333 0.6667 0.5000; neighbours 6 Pt at 3.00 Å, 8 Y at 3.07–3.56 Å
Y ×6 at 0.7516 0.0000 0.2500; neighbours 5 Pt at 2.92–3.31 Å, 10 Y at 3.56–3.71 Å
Pt ×6 at 0.3968 0.0000 0.2500; neighbours 9 Y at 2.92–3.31 Å
Volume 187.5 Å³ per formula unit, formation energy -737 kJ/mol
Same arrangement of atoms: Ba5Bi3, Lu5Sn3, Tb5Bi3, Ti5Ge3

SrGe7N10
Space group Pc (No. 7), 36 atoms in the conventional cell
Cell: a = 7.178 Å, b = 7.091 Å, c = 10.126 Å, β = 105.83 °
Sr ×2 at 0.9242 0.0281 0.6446; neighbours 6 N at 2.58–3.23 Å
Ge ×2 at 0.5430 0.9710 0.8265; neighbours 4 N at 1.78–1.89 Å, 1 Ge at 2.70 Å
Ge ×2 at 0.3473 0.0278 0.0159; neighbours 4 N at 1.77–1.88 Å, 1 Ge at 2.70 Å
Ge ×2 at 0.1117 0.3933 0.0748; neighbours 4 N at 1.79–1.87 Å
Ge ×2 at 0.6669 0.3637 0.9941; neighbours 4 N at 1.81–1.85 Å
Ge ×2 at 0.8518 0.6256 0.8128; neighbours 4 N at 1.79–1.89 Å
Ge ×2 at 0.2978 0.6217 0.8843; neighbours 4 N at 1.81–1.83 Å
Ge ×2 at 0.4869 0.3692 0.6888; neighbours 4 N at 1.81–1.83 Å
N ×2 at 0.7685 0.8572 0.8396; neighbours 2 Ge at 1.78 Å, 2 Sr at 2.80–3.09 Å
N ×2 at 0.5716 0.1262 0.9802; neighbours 3 Ge at 1.81–1.88 Å, 1 Sr at 2.84 Å
N ×2 at 0.3144 0.8746 0.8602; neighbours 3 Ge at 1.82–1.89 Å, 1 Sr at 3.23 Å
N ×2 at 0.1386 0.1561 0.0217; neighbours 2 Ge at 1.77–1.79 Å, 1 Sr at 2.58 Å
N ×2 at 0.2869 0.5003 0.7250; neighbours 3 Ge at 1.81–1.85 Å
N ×2 at 0.4519 0.1161 0.6717; neighbours 3 Ge at 1.81–1.86 Å
N ×2 at 0.8887 0.3750 0.1352; neighbours 3 Ge at 1.83–1.89 Å, 1 Sr at 2.87 Å
N ×2 at 0.0817 0.5835 0.9442; neighbours 3 Ge at 1.83–1.86 Å
N ×2 at 0.7095 0.4121 0.8257; neighbours 3 Ge at 1.83–1.85 Å
N ×2 at 0.5007 0.5401 0.0239; neighbours 3 Ge at 1.81–1.83 Å
Volume 247.9 Å³ per formula unit, formation energy -423 kJ/mol

NaTlO2
Space group P4/mmm (No. 123), 4 atoms in the conventional cell
Cell: a = 3.362 Å, c = 4.398 Å
Na ×1 at 0.0000 0.0000 0.0000; neighbours 6 O at 2.20–2.38 Å
Tl ×1 at 0.5000 0.5000 0.5000; neighbours 6 O at 2.20–2.38 Å
O ×1 at 0.0000 0.0000 0.5000; neighbours 2 Na at 2.20 Å, 4 Tl at 2.38 Å
O ×1 at 0.5000 0.5000 0.0000; neighbours 2 Tl at 2.20 Å, 4 Na at 2.38 Å
Volume 49.7 Å³ per formula unit, formation energy -433 kJ/mol
Same arrangement of atoms: SmUN2, LiInSe2, AgHoSe2, SrCdO2

Ca2VN2
Space group C2/m (No. 12), 20 atoms in the conventional cell
Cell: a = 10.796 Å, b = 5.052 Å, c = 6.590 Å, β = 117.18 °
Ca ×4 at 0.3213 0.0000 0.3828; neighbours 5 N at 2.51–2.60 Å
Ca ×4 at 0.4749 0.5000 0.2356; neighbours 4 N at 2.36–2.56 Å
V ×4 at 0.1387 0.5000 0.1270; neighbours 3 N at 1.82–2.02 Å, 1 V at 2.68 Å
N ×4 at 0.3089 0.5000 0.3756; neighbours 1 V at 1.82 Å, 5 Ca at 2.36–2.56 Å
N ×4 at 0.0052 0.5000 0.7909; neighbours 2 V at 1.86–2.02 Å, 4 Ca at 2.51–2.60 Å
Volume 79.9 Å³ per formula unit, formation energy -446 kJ/mol

Mg4Si3
Space group P1 (No. 1), 14 atoms in the conventional cell
Cell: a = 4.677 Å, b = 7.561 Å, c = 8.054 Å, α = 88.89 °, β = 87.49 °, γ = 88.55 °
Mg ×1 at 0.5425 0.8157 0.5916; neighbours 4 Si at 2.57–2.79 Å, 5 Mg at 3.01–3.40 Å
Mg ×1 at 0.6842 0.9400 0.2222; neighbours 5 Si at 2.62–3.13 Å, 4 Mg at 3.06–3.41 Å
Mg ×1 at 0.5632 0.2740 0.9509; neighbours 4 Si at 2.60–3.01 Å, 6 Mg at 3.02–3.40 Å
Mg ×1 at 0.0583 0.5070 0.0595; neighbours 4 Si at 2.61–2.76 Å, 5 Mg at 3.02–3.27 Å
Mg ×1 at 0.6891 0.3128 0.3615; neighbours 4 Si at 2.60–2.69 Å, 6 Mg at 2.98–3.40 Å
Mg ×1 at 0.1217 0.5783 0.4407; neighbours 4 Si at 2.77–3.14 Å, 6 Mg at 2.98–3.40 Å
Mg ×1 at 0.1028 0.2486 0.6743; neighbours 5 Si at 2.78–2.99 Å, 5 Mg at 3.09–3.30 Å
Mg ×1 at 0.0171 0.8608 0.8444; neighbours 4 Si at 2.67–2.83 Å, 5 Mg at 3.11–3.41 Å
Si ×1 at 0.5104 0.6670 0.8911; neighbours 2 Si at 2.46 Å, 5 Mg at 2.64–3.01 Å
Si ×1 at 0.0384 0.9345 0.5080; neighbours 1 Si at 2.39 Å, 6 Mg at 2.57–2.89 Å
Si ×1 at 0.0572 0.1430 0.0346; neighbours 1 Si at 2.43 Å, 6 Mg at 2.60–2.99 Å
Si ×1 at 0.5617 0.6067 0.1902; neighbours 1 Si at 2.46 Å, 5 Mg at 2.61–2.83 Å
Si ×1 at 0.2103 0.1573 0.3180; neighbours 2 Si at 2.39–2.43 Å, 5 Mg at 2.60–3.13 Å
Si ×1 at 0.5931 0.4544 0.6630; neighbours 1 Si at 2.48 Å, 7 Mg at 2.67–3.14 Å
Volume 142.2 Å³ per formula unit, formation energy 11 kJ/mol

ZnSnGe2O6
Space group C2/c (No. 15), 40 atoms in the conventional cell
Cell: a = 10.939 Å, b = 9.962 Å, c = 5.593 Å, β = 109.49 °
Zn ×4 at 0.0000 0.7170 0.2500; neighbours 4 O at 1.94–2.00 Å
Sn ×4 at 0.0000 0.1439 0.2500; neighbours 4 O at 2.12–2.28 Å
Ge ×8 at 0.2249 0.4027 0.2069; neighbours 4 O at 1.72–1.76 Å
O ×8 at 0.2115 0.4664 0.9048; neighbours 2 Ge at 1.75–1.76 Å
O ×8 at 0.0861 0.6968 0.6129; neighbours 1 Ge at 1.74 Å, 1 Zn at 1.94 Å, 1 Sn at 2.12 Å
O ×8 at 0.8638 0.8124 0.3505; neighbours 1 Ge at 1.72 Å, 1 Zn at 2.00 Å, 1 Sn at 2.28 Å
Volume 143.6 Å³ per formula unit, formation energy -1712 kJ/mol


# Crystal structures of YPt2Si2 (±0.8 kcal/mol)

A) P4/nmm, 84.0 Å³ per formula unit, energy above the lowest 0.0 kcal/mol
   Y: 8 Si at 3.13–3.20 Å, 9 Pt at 3.16–3.68 Å, 4 Y at 4.12 Å
   Si: 4 Pt at 2.40 Å, 4 Y at 3.20 Å
   Si: 5 Pt at 2.36–2.46 Å, 4 Y at 3.13 Å
   Pt: 4 Si at 2.46 Å, 4 Pt at 2.91 Å, 4 Y at 3.24 Å
   Pt: 5 Si at 2.36–2.40 Å, 5 Y at 3.16–3.68 Å
B) Fmmm, 83.9 Å³ per formula unit, energy above the lowest 7.5 kcal/mol
   Y: 10 Si at 3.03–3.76 Å, 8 Pt at 3.21 Å, 4 Y at 4.14 Å
   Si: 1 Si at 2.32 Å, 4 Pt at 2.44 Å, 5 Y at 3.03–3.76 Å
   Pt: 4 Si at 2.44 Å, 4 Pt at 2.81–3.04 Å, 4 Y at 3.21 Å